Formation energy in eV/atom of SrA2X4, Pnma (computed, from a machine-learned potential, ±0.03 eV/atom)

A \ X,O,S,Se
Tb,-3.640,-2.435,-2.237
Dy,-3.667,-2.457,-2.260
Ho,-3.695,-2.463,
Er,-3.717,-2.474,-2.270
Tm,-3.724,-2.457,
Lu,-3.744,-2.448,-2.233